BaMg14CO16 polymorphs (computed, from a machine-learned potential, ±7 meV/atom)

a) P1, 346.0 Å³ per formula unit, relative energy 27 meV/atom; a = 4.147 Å, b = 8.260 Å, c = 10.100 Å, α = 89.9 °, β = 90.0 °, γ = 90.0 °
   Ba: 6 O at 2.39–3.31 Å
   Mg: 5 to 6 O at 1.95–2.31 Å
   C: 2 O at 1.34–1.41 Å
   O: 3 to 6 Mg at 1.95–2.31 Å, 0 to 2 Ba at 2.39–3.31 Å, 0 to 1 C at 1.34–1.41 Å

b) P1, 371.4 Å³ per formula unit, relative energy 0 meV/atom; a = 4.101 Å, b = 8.219 Å, c = 11.020 Å, α = 89.2 °, β = 89.6 °, γ = 89.4 °
   Ba: 5 O at 2.42–2.87 Å
   Mg: 5 to 6 O at 1.95–2.53 Å
   C: 2 O at 1.31–1.37 Å
   O: 3 to 6 Mg at 1.95–2.53 Å, 0 to 2 Ba at 2.42–2.87 Å, 0 to 1 C at 1.31–1.37 Å

BaMg14Cd polymorphs

1) P-6m2, 396.6 Å³ per formula unit, relative energy 10 meV/atom; a = 6.596 Å, c = 10.526 Å
   Ba: 12 Mg at 3.30–3.41 Å
   Mg: 10 to 12 Mg at 3.11–3.46 Å, 0 to 2 Ba at 3.30–3.41 Å, 0 to 2 Cd at 3.12–3.30 Å
   Cd: 12 Mg at 3.12–3.30 Å

2) Amm2, 397.8 Å³ per formula unit, relative energy 0 meV/atom; a = 10.489 Å, b = 6.489 Å, c = 11.690 Å
   Ba: 2 Cd at 3.27 Å, 14 Mg at 3.31–4.37 Å
   Mg: 8 to 12 Mg at 3.08–3.47 Å, 0 to 1 Cd at 2.99–3.30 Å, 0 to 2 Ba at 3.31–4.37 Å
   Cd: 8 Mg at 2.99–3.30 Å, 2 Ba at 3.27 Å